## Relaxed crystal structures (calculated, machine-learned potential, ±1.2 kcal/mol per atom)

### CdAs
Space group Pbca (No. 61), 16 atoms in the conventional cell
Cell: a = 5.959 Å, b = 7.790 Å, c = 8.003 Å
Cd ×8 at 0.0478 0.6312 0.8623; neighbours 4 As at 2.62–2.92 Å, 3 Cd at 3.06–3.48 Å
As ×8 at 0.6341 0.0651 0.4028; neighbours 1 As at 2.45 Å, 4 Cd at 2.62–2.92 Å
Volume 46.4 Å³ per formula unit, formation energy −6 kcal/mol

### Ba2Nd2Al3B12O27
Space group Cm (No. 8), 92 atoms in the conventional cell
Cell: a = 4.622 Å, b = 8.007 Å, c = 24.113 Å, β = 93.82 °
Ba ×2 at 0.7721 0.0000 0.8508; neighbours 18 O at 2.69–3.63 Å
Ba ×2 at 0.6970 0.5000 0.1455; neighbours 15 O at 2.71–3.44 Å
Nd ×2 at 0.7179 0.0000 0.6960; neighbours 12 O at 2.31–3.15 Å
Nd ×2 at 0.7525 0.5000 0.3021; neighbours 12 O at 2.28–3.28 Å
Al ×4 at 0.9850 0.6638 0.5023; neighbours 5 O at 1.75–1.89 Å
Al ×2 at 0.4812 0.5000 0.5023; neighbours 5 O at 1.77–1.87 Å
B ×4 at 0.2231 0.6668 0.2212; neighbours 4 O at 1.35–1.55 Å
B ×4 at 0.7471 0.6667 0.7791; neighbours 4 O at 1.36–1.55 Å
B ×4 at 0.2880 0.6676 0.3926; neighbours 4 O at 1.46–1.58 Å
B ×4 at 0.6876 0.6667 0.6094; neighbours 4 O at 1.45–1.59 Å
B ×4 at 0.1669 0.6666 0.0584; neighbours 3 O at 1.39 Å
B ×4 at 0.7980 0.6665 0.9263; neighbours 3 O at 1.39 Å
O ×4 at 0.2039 0.6665 0.1653; neighbours 1 B at 1.35 Å, 3 Ba at 2.71 Å
O ×4 at 0.7668 0.6667 0.8355; neighbours 1 B at 1.36 Å, 3 Ba at 2.69 Å
O ×4 at 0.4377 0.7949 0.2490; neighbours 2 B at 1.55 Å, 2 Nd at 2.28–3.01 Å, 1 Ba at 3.13 Å
O ×2 at 0.3220 0.5000 0.2493; neighbours 2 B at 1.55 Å, 2 Nd at 2.29–3.00 Å, 1 Ba at 3.14 Å
O ×4 at 0.9413 0.7964 0.7520; neighbours 2 B at 1.54 Å, 2 Nd at 2.32–3.05 Å, 2 Ba at 3.03–3.63 Å
O ×2 at 0.3305 0.0000 0.7521; neighbours 2 B at 1.55 Å, 2 Nd at 2.31–3.06 Å, 2 Ba at 3.03–3.63 Å
O ×4 at 0.3080 0.6709 0.4585; neighbours 1 B at 1.58 Å, 3 Al at 1.85–1.89 Å
O ×4 at 0.6634 0.6675 0.5433; neighbours 1 B at 1.59 Å, 3 Al at 1.84 Å
O ×4 at 0.3746 0.7915 0.0564; neighbours 2 B at 1.39 Å, 2 Ba at 2.88–3.44 Å
O ×2 at 0.2485 0.5000 0.0564; neighbours 2 B at 1.39 Å, 2 Ba at 2.88–3.44 Å
O ×4 at 0.0102 0.7902 0.9331; neighbours 2 B at 1.39 Å, 2 Ba at 2.77–3.34 Å
O ×2 at 0.3817 0.0000 0.9330; neighbours 2 B at 1.39 Å, 2 Ba at 2.77–3.33 Å
O ×4 at 0.4873 0.7952 0.3751; neighbours 2 B at 1.46 Å, 2 Nd at 2.59–3.24 Å
O ×2 at 0.3740 0.5000 0.3765; neighbours 2 B at 1.46 Å, 2 Nd at 2.59–3.28 Å
O ×4 at 0.9042 0.7896 0.6274; neighbours 2 B at 1.45 Å, 2 Nd at 2.55–3.15 Å
O ×2 at 0.7727 0.5000 0.6274; neighbours 2 B at 1.45 Å, 2 Nd at 2.55–3.14 Å
O ×2 at 0.1613 0.5000 0.5386; neighbours 3 Al at 1.75–1.77 Å
Volume 445.2 Å³ per formula unit, formation energy −3046 kcal/mol

### LiSc2Au
Space group Fm-3m (No. 225), 16 atoms in the conventional cell
Cell: a = 6.701 Å
Li ×4 at 0.0000 0.0000 0.5000; neighbours 8 Sc at 2.90 Å
Sc ×8 at 0.7500 0.7500 0.7500; neighbours 4 Au at 2.90 Å, 4 Li at 2.90 Å, 6 Sc at 3.35 Å
Au ×4 at 0.5000 0.0000 0.5000; neighbours 8 Sc at 2.90 Å
Volume 75.2 Å³ per formula unit, formation energy −40 kcal/mol
Same arrangement of atoms: Gd2ZnHg, Sr2HgGe, Ba2ZnIn, Lu2ZnAl

### CoV2S4
Space group C2/m (No. 12), 14 atoms in the conventional cell
Cell: a = 12.008 Å, b = 3.244 Å, c = 5.783 Å, β = 115.96 °
V ×4 at 0.7400 0.0000 0.1898; neighbours 6 S at 2.30–2.49 Å, 2 V at 2.82 Å
Co ×2 at 0.0000 0.0000 0.5000; neighbours 6 S at 2.30–2.34 Å
S ×4 at 0.6350 0.0000 0.4778; neighbours 2 Co at 2.34 Å, 3 V at 2.46–2.49 Å
S ×4 at 0.8952 0.0000 0.0577; neighbours 3 V at 2.30 Å, 1 Co at 2.30 Å
Volume 101.3 Å³ per formula unit, formation energy −156 kcal/mol

### MoFe3
Space group P6_3/mmc (No. 194), 8 atoms in the conventional cell
Cell: a = 5.129 Å, c = 4.138 Å
Fe ×6 at 0.1614 0.3228 0.2500; neighbours 10 Fe at 2.48–3.54 Å, 4 Mo at 2.56 Å
Mo ×2 at 0.3333 0.6667 0.7500; neighbours 12 Fe at 2.56 Å, 6 Mo at 3.61 Å
Volume 47.1 Å³ per formula unit, formation energy 14 kcal/mol

### Ba2Co2YF11
Space group P3_2 (No. 145), 48 atoms in the conventional cell
Cell: a = 7.743 Å, c = 13.226 Å
Ba ×3 at 0.5504 0.1735 0.6646; neighbours 11 F at 2.57–3.51 Å
Ba ×3 at 0.1930 0.5386 0.7966; neighbours 10 F at 2.58–3.11 Å
Y ×3 at 0.1146 0.0079 0.8934; neighbours 7 F at 2.11–2.40 Å
Co ×3 at 0.6207 0.9985 0.8892; neighbours 6 F at 1.95–2.28 Å
Co ×3 at 0.7516 0.7193 0.7178; neighbours 6 F at 1.98–2.18 Å
F ×3 at 0.6742 0.1100 0.0325; neighbours 2 Co at 1.98–2.04 Å, 2 Ba at 2.77–2.88 Å
F ×3 at 0.4765 0.7308 0.9486; neighbours 1 Co at 1.96 Å, 3 Ba at 2.78–2.99 Å
F ×3 at 0.0853 0.3996 0.4933; neighbours 1 Y at 2.19 Å, 1 Co at 2.28 Å, 2 Ba at 2.60–2.88 Å
F ×3 at 0.5884 0.3262 0.1809; neighbours 1 Co at 1.95 Å, 2 Ba at 2.57–2.60 Å
F ×3 at 0.9786 0.6677 0.1911; neighbours 1 Y at 2.15 Å, 3 Ba at 2.61–3.51 Å
F ×3 at 0.2578 0.3757 0.0866; neighbours 2 Co at 2.01 Å, 2 Ba at 2.84–3.11 Å
F ×3 at 0.3205 0.0562 0.0102; neighbours 1 Y at 2.11 Å, 2 Ba at 2.58–2.77 Å
F ×3 at 0.0221 0.5149 0.0012; neighbours 1 Co at 2.00 Å, 3 Ba at 2.87–2.98 Å
F ×3 at 0.9415 0.1620 0.8992; neighbours 2 Co at 2.10–2.16 Å, 1 Y at 2.20 Å, 1 Ba at 2.91 Å
F ×3 at 0.0071 0.0473 0.3871; neighbours 1 Co at 2.18 Å, 2 Y at 2.35–2.40 Å
F ×3 at 0.8362 0.7282 0.8657; neighbours 1 Co at 2.05 Å, 1 Y at 2.19 Å, 1 Ba at 2.62 Å
Volume 228.9 Å³ per formula unit, formation energy −1297 kcal/mol